## Na9Mn15O32 polymorphs (computed, from a machine-learned potential, ±9 kcal/mol)

1) P1, 615.4 Å³ per formula unit, relative energy 3.1 kcal/mol; a = 5.842 Å, b = 6.062 Å, c = 19.751 Å, α = 90.8 °, β = 96.9 °, γ = 117.3 °
   Na: 4 to 6 O at 2.10–2.34 Å
   Mn: 6 O at 1.80–2.27 Å
   O: 2 to 3 Mn at 1.80–2.27 Å, 1 to 2 Na at 2.10–2.34 Å

2) P-1, 613.5 Å³ per formula unit, relative energy 6.3 kcal/mol; a = 5.948 Å, b = 5.951 Å, c = 19.647 Å, α = 89.9 °, β = 83.8 °, γ = 62.7 °
   Na: 4 to 6 O at 2.10–2.34 Å
   Mn: 6 O at 1.80–2.25 Å
   O: 2 to 3 Mn at 1.80–2.25 Å, 1 to 2 Na at 2.10–2.34 Å

3) P-1, 615.7 Å³ per formula unit, relative energy 0.0 kcal/mol; a = 5.823 Å, b = 6.166 Å, c = 19.581 Å, α = 91.0 °, β = 96.9 °, γ = 117.7 °
   Na: 4 to 6 O at 2.11–2.31 Å
   Mn: 6 O at 1.81–2.32 Å
   O: 2 to 3 Mn at 1.81–2.32 Å, 1 to 2 Na at 2.11–2.31 Å

## Na9Sn4 polymorphs (±7 meV/atom)

1) Cmcm, 357.1 Å³ per formula unit, relative energy 0 meV/atom
   Na: 8 Na at 3.33–3.70 Å, 6 Sn at 3.40 Å
   Na: 4 Sn at 3.12–3.32 Å, 10 Na at 3.18–3.99 Å
   Na: 4 Sn at 3.16–3.68 Å, 10 Na at 3.36–4.03 Å
   Na: 8 Na at 3.31–3.37 Å, 3 Sn at 3.64 Å
   Na: 8 Na at 3.18–3.77 Å, 6 Sn at 3.24–3.70 Å
   Sn: 1 Sn at 2.80 Å, 10 Na at 3.12–3.65 Å
   Sn: 1 Sn at 2.95 Å, 10 Na at 3.24–3.70 Å

2) P6_3/mmc, 357.0 Å³ per formula unit, relative energy 0 meV/atom
   Na: 8 Na at 3.33–3.69 Å, 6 Sn at 3.40 Å
   Na: 4 Sn at 3.12–3.31 Å, 10 Na at 3.18–3.98 Å
   Na: 4 Sn at 3.16–3.68 Å, 10 Na at 3.36–4.03 Å
   Na: 8 Na at 3.31–3.36 Å, 3 Sn at 3.65 Å
   Na: 8 Na at 3.18–3.75 Å, 6 Sn at 3.24–3.69 Å
   Sn: 1 Sn at 2.80 Å, 10 Na at 3.12–3.65 Å
   Sn: 1 Sn at 2.95 Å, 10 Na at 3.24–3.69 Å

## Na9Zn2Ta4Si6P3O36 polymorphs (±40 kJ/mol)

1) P1, 751.9 Å³ per formula unit, energy above the lowest 92.4 kJ/mol; a = 8.918 Å, b = 12.647 Å, c = 15.390 Å, α = 65.8 °, β = 73.4 °, γ = 89.9 °
   Na: 6 to 8 O at 2.24–3.03 Å
   Ta: 6 O at 1.86–2.15 Å
   Zn: 5 to 6 O at 1.91–2.35 Å
   Si: 4 O at 1.55–1.69 Å
   P: 4 O at 1.48–1.60 Å
   O: 0 to 1 Si at 1.55–1.69 Å, 0 to 1 Ta at 1.86–2.15 Å, 0 to 4 Na at 2.24–3.03 Å, 0 to 1 Zn at 1.91–2.35 Å, 0 to 1 P at 1.48–1.60 Å
2) P1, 751.2 Å³ per formula unit, energy above the lowest 0.0 kJ/mol; a = 8.913 Å, b = 21.944 Å, c = 23.459 Å, α = 89.9 °, β = 79.2 °, γ = 89.8 °
   Na: 5 to 10 O at 2.20–3.04 Å
   Ta: 6 O at 1.85–2.13 Å
   Zn: 4 to 6 O at 1.88–2.35 Å
   Si: 4 O at 1.56–1.69 Å
   P: 4 O at 1.48–1.59 Å
   O: 0 to 1 P at 1.48–1.59 Å, 0 to 1 Zn at 1.88–2.35 Å, 0 to 4 Na at 2.20–3.04 Å, 0 to 1 Si at 1.56–1.69 Å, 0 to 1 Ta at 1.85–2.13 Å

## Na9Zn4Nb2P9O36 polymorphs (±9 kcal/mol)

a) P1, 727.2 Å³ per formula unit, energy above the lowest 7.7 kcal/mol; a = 8.774 Å, b = 12.498 Å, c = 15.285 Å, α = 114.0 °, β = 106.5 °, γ = 90.2 °
   Na: 5 to 10 O at 2.21–3.05 Å
   Nb: 6 O at 1.88–2.10 Å
   Zn: 5 to 6 O at 1.95–2.31 Å
   P: 4 O at 1.48–1.63 Å
   O: 1 P at 1.48–1.63 Å, 0 to 1 Nb at 1.88–2.10 Å, 0 to 3 Na at 2.21–3.05 Å, 0 to 1 Zn at 1.95–2.31 Å

b) P1, 730.0 Å³ per formula unit, energy above the lowest 0.0 kcal/mol; a = 8.864 Å, b = 21.612 Å, c = 23.284 Å, α = 89.8 °, β = 79.1 °, γ = 90.0 °
   Na: 5 to 9 O at 2.21–3.05 Å
   Nb: 6 O at 1.85–2.09 Å
   Zn: 5 to 6 O at 1.92–2.28 Å
   P: 4 O at 1.48–1.62 Å
   O: 1 P at 1.48–1.62 Å, 0 to 1 Zn at 1.92–2.28 Å, 0 to 3 Na at 2.21–3.05 Å, 0 to 1 Nb at 1.85–2.09 Å

## Na9Zn4Ta2P9O36 polymorphs (±40 kJ/mol)

A) P1, 730.4 Å³ per formula unit, relative energy 0.0 kJ/mol
   Na: 5 to 9 O at 2.20–3.05 Å
   Ta: 6 O at 1.87–2.08 Å
   Zn: 5 to 6 O at 1.92–2.28 Å
   P: 4 O at 1.48–1.61 Å
   O: 1 P at 1.48–1.61 Å, 0 to 1 Zn at 1.92–2.28 Å, 0 to 3 Na at 2.20–3.05 Å, 0 to 1 Ta at 1.87–2.08 Å

B) P1, 727.8 Å³ per formula unit, relative energy 34.0 kJ/mol
   Na: 5 to 10 O at 2.21–3.05 Å
   Ta: 6 O at 1.89–2.08 Å
   Zn: 5 to 6 O at 1.95–2.32 Å
   P: 4 O at 1.48–1.63 Å
   O: 1 P at 1.48–1.63 Å, 0 to 1 Ta at 1.89–2.08 Å, 0 to 3 Na at 2.21–3.05 Å, 0 to 1 Zn at 1.95–2.32 Å

## Na9ZnNb5Si9O36 polymorphs

A) P1, 758.2 Å³ per formula unit, energy above the lowest 13.4 kJ/mol
   Na: 6 to 9 O at 2.26–3.05 Å
   Nb: 6 O at 1.86–2.10 Å
   Zn: 6 O at 1.98–2.34 Å
   Si: 4 O at 1.57–1.68 Å
   O: 1 Si at 1.57–1.68 Å, 0 to 1 Nb at 1.86–2.10 Å, 0 to 3 Na at 2.26–3.05 Å, 0 to 1 Zn at 1.98–2.34 Å
B) P1, 757.5 Å³ per formula unit, energy above the lowest 0.0 kJ/mol
   Na: 6 to 9 O at 2.24–3.05 Å
   Nb: 6 O at 1.86–2.09 Å
   Zn: 6 O at 1.99–2.26 Å
   Si: 4 O at 1.57–1.67 Å
   O: 1 Si at 1.57–1.67 Å, 0 to 1 Nb at 1.86–2.09 Å, 0 to 3 Na at 2.24–3.05 Å, 0 to 1 Zn at 1.99–2.26 Å